## Crystal structures (calculated, machine-learned potential, ±0.04 eV per atom)

Ge3Te2O12
Space group Ia-3d (No. 230), 136 atoms in the conventional cell
Cell: a = 11.959 Å
Ge ×24 at 0.2500 0.6250 0.5000; neighbours 4 O at 1.74 Å
Te ×16 at 0.7500 0.7500 0.7500; neighbours 6 O at 1.90 Å
O ×96 at 0.6035 0.2006 0.2150; neighbours 1 Ge at 1.74 Å, 1 Te at 1.90 Å
Volume 213.8 Å³ per formula unit, formation energy -24.12 eV per formula unit
Same arrangement of atoms: W2Ge3O12, Mo2Ge3O12, Si3Te2O12, W2Si3O12

GeTe2O6
Space group P2_1/c (No. 14), 18 atoms in the conventional cell
Cell: a = 5.209 Å, b = 6.992 Å, c = 8.847 Å, β = 124.45 °
Ge ×2 at 0.5000 0.0000 0.0000; neighbours 6 O at 1.87–1.89 Å
Te ×4 at 0.1949 0.1575 0.2169; neighbours 3 O at 1.87–1.89 Å
O ×4 at 0.6851 0.5841 0.7408; neighbours 1 Ge at 1.87 Å, 1 Te at 1.88 Å
O ×4 at 0.2304 0.7132 0.4137; neighbours 1 Te at 1.87 Å, 1 Ge at 1.89 Å
O ×4 at 0.2035 0.3524 0.5058; neighbours 1 Ge at 1.88 Å, 1 Te at 1.89 Å
Volume 132.9 Å³ per formula unit, formation energy -12.79 eV per formula unit

ThGeO4
Space group I4_1/a (No. 88), 24 atoms in the conventional cell, origin choice 2
Cell: a = 5.123 Å, c = 11.467 Å
Th ×4 at 0.0000 0.7500 0.3750; neighbours 8 O at 2.37–2.45 Å
Ge ×4 at 0.5000 0.2500 0.3750; neighbours 4 O at 1.76 Å
O ×16 at 0.6490 0.9954 0.2959; neighbours 1 Ge at 1.76 Å, 2 Th at 2.37–2.45 Å
Volume 75.2 Å³ per formula unit, formation energy -18.89 eV per formula unit
Same arrangement of atoms: LuPO4, SrZnCl4, KTlCl4, PrAsO4

ThGe2O2
Space group P1 (No. 1), 20 atoms in the conventional cell
Cell: a = 7.914 Å, b = 7.937 Å, c = 8.146 Å, α = 117.10 °, β = 91.99 °, γ = 119.62 °
Th ×1 at 0.9060 0.2671 0.8947; neighbours 6 O at 2.27–2.57 Å, 2 Ge at 3.21–3.23 Å
Th ×1 at 0.1017 0.9639 0.4043; neighbours 4 O at 2.10–2.43 Å, 2 Ge at 3.32–3.39 Å
Th ×1 at 0.3196 0.1947 0.9238; neighbours 5 O at 2.24–2.45 Å, 3 Ge at 2.99–3.43 Å
Th ×1 at 0.8167 0.6534 0.8402; neighbours 5 O at 2.20–2.68 Å, 3 Ge at 3.02–3.97 Å
Ge ×1 at 0.3843 0.5810 0.7963; neighbours 1 O at 1.91 Å, 2 Ge at 2.40–2.66 Å
Ge ×1 at 0.6014 0.7915 0.1668; neighbours 1 O at 1.87 Å, 4 Ge at 2.53–2.70 Å
Ge ×1 at 0.6392 0.1408 0.1596; neighbours 4 Ge at 2.52–2.77 Å, 2 Th at 3.21–3.43 Å
Ge ×1 at 0.5305 0.3762 0.3950; neighbours 4 Ge at 2.52–2.74 Å, 3 Th at 3.22–3.43 Å
Ge ×1 at 0.2603 0.8130 0.9609; neighbours 1 O at 1.96 Å, 2 Ge at 2.40–2.55 Å, 2 Th at 2.99–3.02 Å
Ge ×1 at 0.2570 0.4768 0.3787; neighbours 1 O at 1.87 Å, 2 Ge at 2.61–2.67 Å
Ge ×1 at 0.5853 0.1060 0.4796; neighbours 1 O at 1.85 Å, 4 Ge at 2.70–2.81 Å
Ge ×1 at 0.6484 0.7847 0.4722; neighbours 4 Ge at 2.53–2.81 Å, 3 Th at 3.23–3.97 Å
O ×1 at 0.1780 0.2763 0.7283; neighbours 1 Ge at 1.91 Å, 3 Th at 2.40–2.57 Å
O ×1 at 0.6399 0.3567 0.9052; neighbours 3 Th at 2.25–2.53 Å
O ×1 at 0.8707 0.8933 0.1671; neighbours 1 Ge at 1.87 Å, 2 Th at 2.27–2.32 Å
O ×1 at 0.9440 0.9748 0.8482; neighbours 3 Th at 2.20–2.45 Å
O ×1 at 0.0786 0.6884 0.0910; neighbours 1 Ge at 1.96 Å, 3 Th at 2.41–2.68 Å
O ×1 at 0.1914 0.4071 0.1238; neighbours 1 Ge at 1.87 Å, 2 Th at 2.27–2.41 Å
O ×1 at 0.8504 0.3450 0.6564; neighbours 1 Ge at 1.85 Å, 2 Th at 2.37 Å
O ×1 at 0.1968 0.9093 0.6078; neighbours 2 Th at 2.10–2.24 Å
Volume 93.2 Å³ per formula unit, formation energy -9.29 eV per formula unit

TiGeO3
Space group R-3 (No. 148), 30 atoms in the conventional cell
Cell: a = 4.962 Å, c = 19.489 Å
Ti ×6 at 0.6667 0.3333 0.4954; neighbours 6 O at 1.90–2.00 Å, 3 Ti at 2.87 Å
Ge ×6 at 0.0000 0.0000 0.3954; neighbours 3 O at 1.95 Å
O ×18 at 0.3398 0.9994 0.4458; neighbours 2 Ti at 1.90–2.00 Å, 1 Ge at 1.95 Å
Volume 69.2 Å³ per formula unit, formation energy -12.27 eV per formula unit

ZnTiGe2O6
Space group P2_1/c (No. 14), 40 atoms in the conventional cell
Cell: a = 11.582 Å, b = 8.412 Å, c = 5.263 Å, β = 98.93 °
Ti ×4 at 0.2856 0.6564 0.8481; neighbours 6 O at 1.83–2.13 Å
Zn ×4 at 0.2425 0.4503 0.3339; neighbours 4 O at 1.95–2.22 Å
Ge ×4 at 0.0752 0.3625 0.8009; neighbours 3 O at 1.90–1.94 Å
Ge ×4 at 0.4641 0.3460 0.7478; neighbours 4 O at 1.70–1.78 Å
O ×4 at 0.3982 0.2956 0.4304; neighbours 2 Ge at 1.78 Å, 1 Zn at 2.22 Å
O ×4 at 0.1477 0.3096 0.5118; neighbours 2 Ge at 1.90–1.94 Å, 1 Zn at 1.95 Å
O ×4 at 0.4166 0.9647 0.2802; neighbours 1 Ge at 1.70 Å, 1 Ti at 1.91 Å
O ×4 at 0.2007 0.0045 0.4652; neighbours 1 Ti at 1.83 Å, 1 Ge at 1.93 Å, 1 Zn at 1.96 Å
O ×4 at 0.7831 0.3376 0.4917; neighbours 2 Ti at 1.84–1.97 Å, 1 Zn at 2.05 Å
O ×4 at 0.6148 0.3395 0.7769; neighbours 1 Ge at 1.73 Å, 2 Ti at 2.09–2.13 Å
Volume 126.6 Å³ per formula unit, formation energy -21.72 eV per formula unit